Relaxed crystal structure (calculated, from a machine-learned potential, ±1.2 kcal/mol per atom)

### LuOsB2
Space group Pnma (No. 62), 16 atoms in the conventional cell
Cell: a = 5.768 Å, b = 5.230 Å, c = 6.279 Å
Lu ×4; neighbours 8 B at 2.54–2.86 Å, 7 Os at 2.91–3.37 Å, 4 Lu at 3.07–3.35 Å
B ×8; neighbours 2 B at 1.77–1.89 Å, 3 Os at 2.22–2.24 Å, 4 Lu at 2.54–2.86 Å
Os ×4; neighbours 6 B at 2.22–2.24 Å, 7 Lu at 2.91–3.37 Å, 2 Os at 3.01 Å
Volume 47.3 Å³ per formula unit, formation energy -58 kcal/mol

Relaxed crystal structures (±0.7 kcal/mol per atom)

### Li5Ni9O16
Space group P-1 (No. 2), 60 atoms in the conventional cell
Cell: a = 4.868 Å, b = 10.212 Å, c = 11.068 Å, α = 100.24 °, β = 99.29 °, γ = 101.97 °
Li ×2 at 0.7111 0.6321 0.7127; neighbours 6 O at 1.97–2.18 Å
Li ×2 at 0.1900 0.8933 0.1595; neighbours 6 O at 1.89–2.42 Å
Li ×2 at 0.7824 0.3745 0.7804; neighbours 6 O at 1.99–2.14 Å
Li ×2 at 0.9657 0.6246 0.9706; neighbours 6 O at 1.96–2.07 Å
Li ×2 at 0.4657 0.6242 0.4804; neighbours 6 O at 1.97–2.32 Å
Ni ×2 at 0.8069 0.7451 0.3094; neighbours 6 O at 1.83–1.94 Å
Ni ×2 at 0.0476 0.7593 0.5631; neighbours 6 O at 1.98–2.08 Å
Ni ×2 at 0.6932 0.2527 0.1850; neighbours 6 O at 1.84–1.93 Å
Ni ×2 at 0.8799 0.4998 0.3745; neighbours 6 O at 1.85–2.05 Å
Ni ×2 at 0.7576 0.0037 0.2555; neighbours 6 O at 1.99–2.16 Å
Ni ×2 at 0.9080 0.8791 0.9084; neighbours 6 O at 1.91–2.20 Å
Ni ×2 at 0.5610 0.7600 0.0633; neighbours 6 O at 1.99–2.10 Å
Ni ×2 at 0.3749 0.5011 0.8776; neighbours 6 O at 1.86–1.91 Å
Ni ×2 at 0.4105 0.8824 0.4103; neighbours 6 O at 1.90–2.22 Å
O ×2 at 0.7106 0.7961 0.4613; neighbours 3 Ni at 1.83–1.98 Å, 1 Li at 1.97 Å
O ×2 at 0.8085 0.5620 0.5490; neighbours 3 Ni at 1.89–2.07 Å, 3 Li at 1.99–2.02 Å
O ×2 at 0.8634 0.6747 0.1446; neighbours 3 Ni at 1.88–2.03 Å, 3 Li at 1.99–2.42 Å
O ×2 at 0.6803 0.4415 0.9582; neighbours 3 Ni at 1.88–2.10 Å, 3 Li at 2.05–2.14 Å
O ×2 at 0.6576 0.0681 0.4257; neighbours 4 Ni at 1.90–2.05 Å
O ×2 at 0.8958 0.3191 0.6127; neighbours 4 Ni at 1.86–2.22 Å, 2 Li at 2.04–2.13 Å
O ×2 at 0.9262 0.4329 0.1947; neighbours 3 Ni at 1.86–2.05 Å, 3 Li at 2.01–2.18 Å
O ×2 at 0.7863 0.1977 0.0301; neighbours 3 Ni at 1.86–2.00 Å, 2 Li at 1.96–2.17 Å
O ×2 at 0.0060 0.8137 0.7479; neighbours 4 Ni at 1.84–2.08 Å, 1 Li at 2.03 Å
O ×2 at 0.3465 0.6759 0.6499; neighbours 3 Ni at 1.85–2.03 Å, 2 Li at 1.97–2.06 Å
O ×2 at 0.8550 0.9318 0.0756; neighbours 1 Li at 1.89 Å, 4 Ni at 1.91–2.16 Å
O ×2 at 0.0602 0.9092 0.3211; neighbours 3 Ni at 1.83–2.03 Å, 1 Li at 1.98 Å
O ×2 at 0.5058 0.8160 0.2424; neighbours 4 Ni at 1.87–2.04 Å, 2 Li at 2.03–2.10 Å
O ×2 at 0.3926 0.3202 0.1114; neighbours 4 Ni at 1.87–2.20 Å, 2 Li at 2.06–2.09 Å
O ×2 at 0.5675 0.5615 0.2835; neighbours 3 Ni at 1.87–1.96 Å, 3 Li at 2.02–2.32 Å
O ×2 at 0.4388 0.0874 0.1730; neighbours 3 Ni at 1.84–2.08 Å, 1 Li at 2.06 Å
Volume 259.2 Å³ per formula unit, formation energy −910 kcal/mol

### YO2
Space group P2_1/m (No. 11), 6 atoms in the conventional cell
Cell: a = 4.189 Å, b = 3.598 Å, c = 6.184 Å, β = 107.56 °
Y ×2 at 0.8297 0.7500 0.1821; neighbours 7 O at 2.23–2.45 Å
O ×2 at 0.1825 0.7500 0.5511; neighbours 3 Y at 2.31–2.45 Å
O ×2 at 0.2681 0.7500 0.0477; neighbours 4 Y at 2.23–2.25 Å
Volume 44.4 Å³ per formula unit, formation energy −203 kcal/mol